# Crystal structures (calculated, ±0.7 kcal/mol per atom)

ZnSmTi4O12
Space group Amm2 (No. 38), 36 atoms in the conventional cell
Cell: a = 7.920 Å, b = 7.386 Å, c = 7.352 Å
Sm ×2 at 0.5000 0.5000 0.0394; neighbours 10 O at 2.34–2.68 Å
Ti ×8 at 0.2276 0.2581 0.7550; neighbours 6 O at 1.83–2.18 Å
Zn ×2 at 0.0000 0.5000 0.4843; neighbours 4 O at 2.01 Å
O ×8 at 0.2766 0.7035 0.9954; neighbours 2 Ti at 1.83–1.99 Å, 1 Sm at 2.34 Å
O ×4 at 0.1785 0.5000 0.6783; neighbours 2 Ti at 1.91 Å, 1 Zn at 2.01 Å
O ×4 at 0.2919 0.5000 0.2714; neighbours 2 Ti at 1.98 Å, 1 Sm at 2.37 Å
O ×4 at 0.0000 0.6947 0.2930; neighbours 2 Ti at 1.88 Å, 1 Zn at 2.01 Å
O ×4 at 0.5000 0.2981 0.7471; neighbours 2 Ti at 2.18 Å, 2 Sm at 2.62–2.68 Å
Volume 215.0 Å³ per formula unit, formation energy -1105 kcal/mol

TlSmO3
Space group Pnma (No. 62), 20 atoms in the conventional cell
Cell: a = 5.997 Å, b = 8.402 Å, c = 5.623 Å
Sm ×4 at 0.0691 0.2500 0.4750; neighbours 8 O at 2.27–3.10 Å
Tl ×4 at 0.0000 0.0000 0.0000; neighbours 6 O at 2.18–2.31 Å
O ×4 at 0.0753 0.7500 0.1517; neighbours 2 Sm at 2.27–2.35 Å, 2 Tl at 2.31 Å
O ×8 at 0.1888 0.5788 0.6901; neighbours 2 Tl at 2.18–2.25 Å, 3 Sm at 2.31–3.10 Å
Volume 70.8 Å³ per formula unit, formation energy -262 kcal/mol

TlSmO2
Space group R-3m (No. 166), 12 atoms in the conventional cell
Cell: a = 3.562 Å, c = 19.093 Å
Sm ×3 at 0.3333 0.6667 0.1667; neighbours 6 O at 2.34 Å
Tl ×3 at 0.0000 0.0000 0.0000; neighbours 6 O at 2.91 Å
O ×6 at 0.0000 0.0000 0.2253; neighbours 3 Sm at 2.34 Å, 3 Tl at 2.91 Å
Volume 69.9 Å³ per formula unit, formation energy -228 kcal/mol
Same arrangement of atoms: NaCoO2, RbDyO2, KDyO2, RbLaO2